# CaMP2O7, M = Ti, V, Cr, Mn, Fe and Co, space group P2_1/c (No. 14) (computed, machine-learned potential, ±0.03 eV per atom)

compound  a (Å)  b (Å)  c (Å)  β (°)  volume per formula unit (Å³)  M–O distance (Å)  formation energy from the elements (eV per formula unit)
CaTiP2O7  7.412  8.833  9.110  116.8  133.1                         2.19              -31.19
CaVP2O7   7.331  8.714  9.067  116.6  129.4                         2.11              -30.77
CaCrP2O7  7.372  8.789  9.078  117.7  130.1                         2.05              -29.99
CaMnP2O7  7.349  8.808  9.116  116.5  132.1                         2.15              -30.97
CaFeP2O7  7.345  8.694  9.059  117.2  128.6                         2.08              -29.40
CaCoP2O7  7.263  8.667  9.001  116.6  126.7                         2.07              -28.97

---

# CaRP4O12, R = Mn, Fe, Co and Ni, space group C2/c (No. 15) (±0.7 kcal/mol per atom)

| compound | a (Å) | b (Å) | c (Å) | β (°) | volume per formula unit (Å³) | R–O distance (Å) | formation energy (kcal/mol) |
| --- | --- | --- | --- | --- | --- | --- | --- |
| CaMnP4O12 | 12.299 | 8.726 | 10.089 | 119.0 | 236.8 | 2.11 | -1105 |
| CaFeP4O12 | 12.240 | 8.709 | 9.875 | 119.1 | 229.9 | 2.03 | -1072 |
| CaCoP4O12 | 12.150 | 8.699 | 9.818 | 118.6 | 227.9 | 2.04 | -1062 |
| CaNiP4O12 | 12.061 | 8.687 | 9.703 | 118.1 | 224.2 | 2.02 | -1058 |

---

# CaRSi2O6, R = Ti, V, Mn, Co, Ni and Zn, space group C2/c (No. 15) (±0.03 eV per atom)

| compound | a (Å) | b (Å) | c (Å) | β (°) | volume per formula unit (Å³) | formation energy (eV per formula unit) |
| --- | --- | --- | --- | --- | --- | --- |
| CaTiSi2O6 | 9.999 | 8.964 | 5.171 | 102.9 | 113.0 | -31.45 |
| CaVSi2O6 | 9.864 | 8.973 | 5.209 | 104.7 | 111.5 | -31.13 |
| CaMnSi2O6 | 9.900 | 9.074 | 5.251 | 104.8 | 114.0 | -31.09 |
| CaCoSi2O6 | 9.774 | 8.907 | 5.229 | 105.4 | 109.7 | -29.37 |
| CaNiSi2O6 | 9.710 | 8.849 | 5.214 | 105.8 | 107.8 | -29.36 |
| CaZnSi2O6 | 9.769 | 8.921 | 5.231 | 105.7 | 109.7 | -30.37 |